Crystal structure (calculated, ±0.05 eV per atom)

SmEuHg2
Space group Fm-3m (No. 225), 16 atoms in the conventional cell
Cell: a = 7.593 Å
Sm ×4 at 0.0000 0.0000 0.5000; neighbours 8 Hg at 3.29 Å, 6 Eu at 3.80 Å
Eu ×4 at 0.0000 0.0000 0.0000; neighbours 8 Hg at 3.29 Å, 6 Sm at 3.80 Å
Hg ×8 at 0.7500 0.7500 0.7500; neighbours 4 Eu at 3.29 Å, 4 Sm at 3.29 Å
Volume 109.4 Å³ per formula unit, formation energy −2.53 eV per formula unit


Lowest-energy products of mixtures of solids, 0 K

3 Hg2F2 + 2 Ga -> 6 Hg + 2 GaF3   -806 ± 30 kJ/mol
GaCl3 + Tc: no products of lower energy found
CdS + Ho2S3: no products of lower energy found
In2O3 + 3 Mn -> 2 In + 3 MnO   -253 ± 15 kJ/mol


HgF2 + XeF6: no products of lower energy found
Ag2Te + OsTe2: no products of lower energy found


Crystal structures (±0.03 eV/atom)

Hg3F
Space group Pm-3m (No. 221), 4 atoms in the conventional cell
Cell: a = 4.252 Å
Hg ×3 at 0.5000 0.0000 0.0000
F ×1 at 0.5000 0.5000 0.5000
Volume 76.9 Å³ per formula unit, formation energy -0.431 eV/atom

TlFeBr4
Space group Pnna (No. 52), 24 atoms in the conventional cell
Cell: a = 7.638 Å, b = 10.063 Å, c = 10.060 Å
Tl ×4 at 0.8310 0.7500 0.2500
Fe ×4 at 0.7500 0.0000 0.8175
Br ×8 at 0.4923 0.5464 0.1816
Br ×8 at 0.6681 0.8176 0.9482
Volume 193.3 Å³ per formula unit, formation energy -0.765 eV/atom

Ni3TiP4O16
Space group P1 (No. 1), 24 atoms in the conventional cell
Cell: a = 4.675 Å, b = 5.651 Å, c = 9.586 Å, α = 89.58 °, β = 89.83 °, γ = 89.98 °
Ti ×1 at 0.9436 0.5003 0.7277
Ni ×1 at 0.0639 0.0002 0.2751
Ni ×1 at 0.4412 0.9999 0.7726
Ni ×1 at 0.5679 0.4999 0.2276
P ×1 at 0.1123 0.5100 0.4031
P ×1 at 0.3701 0.4982 0.9163
P ×1 at 0.6133 0.9901 0.0950
P ×1 at 0.9047 0.0023 0.5835
O ×1 at 0.1610 0.5022 0.5611
O ×1 at 0.2652 0.7283 0.3382
O ×1 at 0.2744 0.3049 0.3309
O ×1 at 0.2204 0.0028 0.6024
O ×1 at 0.2890 0.9964 0.1177
O ×1 at 0.2138 0.7051 0.8397
O ×1 at 0.2135 0.2929 0.8403
O ×1 at 0.3284 0.4967 0.0718
O ×1 at 0.6680 0.9983 0.9418
O ×1 at 0.7745 0.1935 0.1727
O ×1 at 0.7665 0.7706 0.1648
O ×1 at 0.6845 0.4984 0.8773
O ×1 at 0.7891 0.5031 0.3856
O ×1 at 0.7563 0.2141 0.6621
O ×1 at 0.7570 0.7885 0.6625
O ×1 at 0.8211 0.0034 0.4302
Volume 253.2 Å³ per formula unit, formation energy -2.135 eV/atom

MgMn6O7F5
Space group P1 (No. 1), 19 atoms in the conventional cell
Cell: a = 5.516 Å, b = 5.741 Å, c = 7.698 Å, α = 69.99 °, β = 70.75 °, γ = 70.05 °
Mg ×1 at 0.3213 0.8299 0.1611
Mn ×1 at 0.2886 0.3123 0.1619
Mn ×1 at 0.6855 0.6475 0.3554
Mn ×1 at 0.3915 0.3105 0.7146
Mn ×1 at 0.6869 0.6512 0.8198
Mn ×1 at 0.0214 0.0139 0.5172
Mn ×1 at 0.9110 0.0263 0.9882
O ×1 at 0.3685 0.9453 0.3581
O ×1 at 0.7187 0.7759 0.0721
O ×1 at 0.1929 0.1863 0.9963
O ×1 at 0.6024 0.5376 0.6183
O ×1 at 0.6755 0.0321 0.6764
O ×1 at 0.9572 0.3370 0.3369
O ×1 at 0.6295 0.3033 0.9952
F ×1 at 0.0882 0.6377 0.6756
F ×1 at 0.1271 0.1384 0.7003
F ×1 at 0.3901 0.4729 0.3105
F ×1 at 0.9443 0.8687 0.3029
F ×1 at 0.2375 0.7233 0.9805
Volume 208.9 Å³ per formula unit, formation energy -2.357 eV/atom

NiPb2P2O8
Space group P2_1/c (No. 14), 52 atoms in the conventional cell
Cell: a = 5.254 Å, b = 15.396 Å, c = 8.391 Å, β = 90.20 °
Ni ×4 at 0.7857 0.6352 0.5200
P ×4 at 0.7433 0.6657 0.9056
P ×4 at 0.2440 0.9267 0.9230
Pb ×4 at 0.7495 0.4926 0.1758
Pb ×4 at 0.2676 0.7634 0.6828
O ×4 at 0.4948 0.6543 0.0011
O ×4 at 0.6658 0.6824 0.7307
O ×4 at 0.9050 0.7423 0.9652
O ×4 at 0.8984 0.5812 0.9251
O ×4 at 0.3239 0.0190 0.8954
O ×4 at 0.1513 0.9050 0.0944
O ×4 at 0.0085 0.9041 0.8164
O ×4 at 0.4593 0.8619 0.8822
Volume 169.7 Å³ per formula unit, formation energy -2.057 eV/atom

KBeYF6
Space group P2_1/m (No. 11), 18 atoms in the conventional cell
Cell: a = 6.274 Å, b = 5.800 Å, c = 6.933 Å, β = 112.77 °
K ×2 at 0.5695 0.2500 0.2069
Y ×2 at 0.8860 0.2500 0.8200
Be ×2 at 0.2659 0.2500 0.5345
F ×4 at 0.2720 0.4635 0.4034
F ×2 at 0.0479 0.2500 0.5810
F ×4 at 0.1810 0.4983 0.9621
F ×2 at 0.4848 0.2500 0.7403
Volume 116.3 Å³ per formula unit, formation energy -3.922 eV/atom


HgF2 polymorphs (±0.5 kcal/mol)

A) P4_2/mnm, 49.1 Å³ per formula unit, relative energy 3.5 kcal/mol; a = 4.921 Å, c = 4.059 Å
   Hg (0.000, 0.000, 0.000): 6 F at 2.05–2.48 Å
   F (0.295, 0.295, 0.000): 3 Hg at 2.05–2.48 Å
B) Fm-3m, 41.3 Å³ per formula unit, relative energy 0.0 kcal/mol; a = 5.485 Å
   Hg (0.000, 0.500, 0.000): 8 F at 2.38 Å
   F (0.250, 0.750, 0.750): 4 Hg at 2.38 Å
C) Pnma, 37.6 Å³ per formula unit, relative energy 0.7 kcal/mol; a = 5.913 Å, b = 3.625 Å, c = 7.014 Å
   Hg (0.756, 0.250, 0.889): 7 F at 2.27–2.42 Å
   F (0.360, 0.250, 0.922): 4 Hg at 2.27–2.35 Å
   F (0.980, 0.250, 0.164): 3 Hg at 2.34–2.42 Å


Hg–F compounds (±3 kJ/mol per atom of the compound)

compound: Hg2F2, HgF2
F per Hg: 1.00, 2.00
formation energy per Hg (kJ/mol): -244, -446
formation energy per F (kJ/mol): -244, -223

Hg2F2 + F2 → 2 HgF2: -404 ± 11 kJ/mol, or -202 per F